## Relaxed crystal structure (computed, from a machine-learned potential, ±0.03 eV per atom)

### CrO2
Space group P-1 (No. 2), 3 atoms in the conventional cell
Cell: a = 2.812 Å, b = 2.904 Å, c = 4.674 Å, α = 74.62 °, β = 72.78 °, γ = 61.06 °
Cr ×1 at 0.0000 0.0000 0.0000
O ×2 at 0.7433 0.7249 0.7852
Volume 31.6 Å³ per formula unit, formation energy -5.43 eV per formula unit